Relaxed crystal structures (computed, from a machine-learned potential, ±0.05 eV/atom)

MgMnIr2
Space group I-4m2 (No. 119), 8 atoms in the conventional cell
Cell: a = 3.777 Å, c = 8.026 Å
Mg ×2 at 0.5000 0.5000 0.0000; neighbours 8 Ir at 2.67–2.76 Å, 4 Mn at 2.76 Å
Mn ×2 at 0.5000 0.0000 0.2500; neighbours 8 Ir at 2.67–2.76 Å, 4 Mg at 2.76 Å
Ir ×2 at 0.0000 0.0000 0.0000; neighbours 4 Mg at 2.67 Å, 4 Ir at 2.76 Å, 4 Mn at 2.76 Å
Ir ×2 at 0.0000 0.5000 0.2500; neighbours 4 Mn at 2.67 Å, 4 Ir at 2.76 Å, 4 Mg at 2.76 Å
Volume 57.3 Å³ per formula unit, formation energy −0.132 eV/atom

Mg2MnIrO6
Space group P2_1/c (No. 14), 20 atoms in the conventional cell
Cell: a = 4.995 Å, b = 5.207 Å, c = 8.876 Å, β = 124.17 °
Mg ×4 at 0.2578 0.0594 0.2462; neighbours 7 O at 2.02–2.55 Å
Mn ×2 at 0.5000 0.5000 0.5000; neighbours 6 O at 1.89–1.94 Å
Ir ×2 at 0.0000 0.5000 0.0000; neighbours 6 O at 1.96–2.02 Å
O ×4 at 0.8745 0.5690 0.7437; neighbours 1 Mn at 1.94 Å, 2 Mg at 2.02–2.06 Å, 1 Ir at 2.02 Å
O ×4 at 0.6020 0.8045 0.4249; neighbours 1 Mn at 1.90 Å, 1 Ir at 1.99 Å, 2 Mg at 2.04–2.37 Å
O ×4 at 0.2463 0.8202 0.0622; neighbours 1 Mn at 1.89 Å, 1 Ir at 1.96 Å, 3 Mg at 2.03–2.55 Å
Volume 95.5 Å³ per formula unit, formation energy −1.988 eV/atom

MgIr2Mo2O12
Space group P1 (No. 1), 17 atoms in the conventional cell
Cell: a = 5.019 Å, b = 5.250 Å, c = 7.409 Å, α = 89.81 °, β = 89.30 °, γ = 89.92 °
Mg ×1 at 0.9705 0.0645 0.2485; neighbours 7 O at 2.03–2.57 Å
Mo ×1 at 0.0009 0.5034 0.9749; neighbours 6 O at 1.79–2.12 Å
Mo ×1 at 0.4982 0.9945 0.5279; neighbours 6 O at 1.78–2.18 Å
Ir ×1 at 0.9982 0.5005 0.4904; neighbours 6 O at 1.87–1.98 Å
Ir ×1 at 0.4995 0.9971 0.0106; neighbours 6 O at 1.89–1.97 Å
O ×1 at 0.8877 0.5244 0.7473; neighbours 1 Mo at 1.79 Å, 1 Ir at 1.98 Å
O ×1 at 0.8218 0.8073 0.0671; neighbours 1 Ir at 1.95 Å, 1 Mo at 1.95 Å, 1 Mg at 2.06 Å
O ×1 at 0.8152 0.8139 0.4342; neighbours 1 Ir at 1.93 Å, 1 Mo at 1.97 Å, 1 Mg at 2.05 Å
O ×1 at 0.7079 0.2921 0.0612; neighbours 1 Ir at 1.91 Å, 1 Mo at 1.94 Å, 1 Mg at 2.26 Å
O ×1 at 0.7040 0.2803 0.4350; neighbours 1 Ir at 1.93 Å, 1 Mo at 1.94 Å, 1 Mg at 2.22 Å
O ×1 at 0.6099 0.0152 0.7546; neighbours 1 Mo at 1.78 Å, 1 Ir at 1.97 Å
O ×1 at 0.3644 0.9777 0.2499; neighbours 1 Ir at 1.89 Å, 1 Mg at 2.03 Å, 1 Mo at 2.18 Å
O ×1 at 0.3047 0.7035 0.5489; neighbours 1 Mo at 1.82 Å, 1 Ir at 1.93 Å
O ×1 at 0.3014 0.6997 0.9497; neighbours 1 Mo at 1.83 Å, 1 Ir at 1.91 Å
O ×1 at 0.1970 0.2056 0.9517; neighbours 1 Mo at 1.85 Å, 1 Ir at 1.92 Å, 1 Mg at 2.57 Å
O ×1 at 0.2016 0.1995 0.5490; neighbours 1 Mo at 1.84 Å, 1 Ir at 1.93 Å
O ×1 at 0.1045 0.4581 0.2491; neighbours 1 Ir at 1.87 Å, 1 Mo at 2.12 Å, 1 Mg at 2.17 Å
Volume 195.2 Å³ per formula unit, formation energy −1.433 eV/atom